Crystal structures of Nb2CrRu (calculated, ±7 meV/atom)

A) Fm-3m, 60.9 Å³ per formula unit, relative energy 0 meV/atom; a = 6.245 Å
   Nb (0.250, 0.750, 0.250): 4 Ru at 2.70 Å, 4 Cr at 2.70 Å, 6 Nb at 3.12 Å
   Cr (0.000, 0.000, 0.000): 8 Nb at 2.70 Å, 6 Ru at 3.12 Å
   Ru (0.500, 0.000, 0.000): 8 Nb at 2.70 Å, 6 Cr at 3.12 Å

B) P4/mmm, 60.9 Å³ per formula unit, relative energy 3 meV/atom; a = 4.420 Å, c = 3.118 Å
   Nb (0.500, 0.000, 0.500): 4 Ru at 2.70 Å, 4 Cr at 2.70 Å, 6 Nb at 3.12 Å
   Cr (0.000, 0.000, 0.000): 8 Nb at 2.70 Å, 2 Cr at 3.12 Å, 4 Ru at 3.13 Å
   Ru (0.500, 0.500, 0.000): 8 Nb at 2.70 Å, 2 Ru at 3.12 Å, 4 Cr at 3.13 Å

* * *

Crystal structures of Nb2Ge2O7

a) P2_1, 146.3 Å³ per formula unit, relative energy 0 meV/atom
   Nb: 6 O at 1.79–2.43 Å
   Ge: 2 to 3 O at 1.88–2.20 Å
   O: 1 to 2 Nb at 1.79–2.43 Å, 0 to 2 Ge at 1.88–2.20 Å
b) P1, 146.2 Å³ per formula unit, relative energy 1 meV/atom
   Nb: 6 O at 1.80–2.37 Å
   Ge: 2 to 3 O at 1.90–2.13 Å
   O: 1 to 2 Nb at 1.80–2.37 Å, 0 to 2 Ge at 1.90–2.13 Å